Crystal structures (calculated, ±0.03 eV/atom)

BaMgMnF7
Space group P2_1/c (No. 14), 40 atoms in the conventional cell
Cell: a = 5.635 Å, b = 9.742 Å, c = 9.369 Å, β = 93.86 °
Ba ×4 at 0.2293 0.3156 0.9989; neighbours 12 F at 2.57–3.25 Å
Mg ×4 at 0.8083 0.3990 0.6885; neighbours 6 F at 1.88–2.04 Å
Mn ×4 at 0.3078 0.6117 0.6893; neighbours 6 F at 1.80–2.09 Å
F ×4 at 0.3691 0.4417 0.3763; neighbours 1 Mg at 1.92 Å, 1 Mn at 2.03 Å, 1 Ba at 2.89 Å
F ×4 at 0.1303 0.0442 0.1330; neighbours 1 Mn at 1.87 Å, 1 Mg at 2.00 Å, 1 Ba at 3.00 Å
F ×4 at 0.0205 0.7232 0.7574; neighbours 1 Mg at 2.01 Å, 1 Mn at 2.09 Å, 2 Ba at 2.79–2.85 Å
F ×4 at 0.6142 0.4579 0.1354; neighbours 1 Mn at 1.80 Å, 2 Ba at 2.72–2.81 Å
F ×4 at 0.2399 0.8132 0.0084; neighbours 1 Mn at 1.86 Å, 1 Mg at 2.03 Å, 2 Ba at 2.92–3.25 Å
F ×4 at 0.4660 0.7797 0.7529; neighbours 1 Mn at 1.94 Å, 1 Mg at 2.04 Å, 2 Ba at 2.95–3.03 Å
F ×4 at 0.1174 0.9602 0.6235; neighbours 1 Mg at 1.88 Å, 2 Ba at 2.57–2.61 Å
Volume 128.3 Å³ per formula unit, formation energy -3.547 eV/atom

---

Ba10MgMn6O24F2
Space group P1 (No. 1), 43 atoms in the conventional cell
Cell: a = 7.882 Å, b = 10.248 Å, c = 10.306 Å, α = 61.53 °, β = 89.02 °, γ = 89.85 °
Ba ×1 at 0.5187 0.3058 0.3377; neighbours 8 O at 2.65–2.93 Å
Ba ×1 at 0.0218 0.6605 0.6476; neighbours 8 O at 2.65–2.94 Å
Ba ×1 at 0.5238 0.6846 0.6678; neighbours 9 O at 2.71–3.20 Å
Ba ×1 at 0.0250 0.3331 0.3555; neighbours 8 O at 2.62–2.87 Å
Ba ×1 at 0.2836 0.9714 0.2521; neighbours 7 O at 2.64–2.90 Å, 1 F at 2.86 Å
Ba ×1 at 0.2709 0.2691 0.7444; neighbours 7 O at 2.58–3.29 Å, 1 F at 2.68 Å
Ba ×1 at 0.2044 0.7113 0.9855; neighbours 7 O at 2.56–3.17 Å, 1 F at 2.87 Å
Ba ×1 at 0.7753 0.0232 0.7336; neighbours 7 O at 2.57–3.63 Å, 1 F at 2.78 Å
Ba ×1 at 0.7893 0.7294 0.2532; neighbours 7 O at 2.58–3.05 Å, 1 F at 2.90 Å
Ba ×1 at 0.7800 0.2705 0.0113; neighbours 7 O at 2.61–3.27 Å, 1 F at 2.86 Å
Mg ×1 at 0.5027 0.8846 0.0114; neighbours 2 F at 1.88 Å, 2 O at 1.92–1.94 Å
Mn ×1 at 0.2913 0.6089 0.3576; neighbours 4 O at 1.74–1.86 Å
Mn ×1 at 0.2764 0.3534 0.0315; neighbours 4 O at 1.69–1.71 Å
Mn ×1 at 0.2616 0.0276 0.6021; neighbours 4 O at 1.70 Å
Mn ×1 at 0.7576 0.3993 0.6358; neighbours 4 O at 1.68–1.71 Å
Mn ×1 at 0.7393 0.6428 0.9792; neighbours 4 O at 1.75–1.86 Å
Mn ×1 at 0.7899 0.9650 0.4000; neighbours 4 O at 1.68–1.71 Å
O ×1 at 0.2888 0.6809 0.4797; neighbours 1 Mn at 1.74 Å, 3 Ba at 2.65–2.78 Å
O ×1 at 0.2767 0.4933 0.8534; neighbours 1 Mn at 1.71 Å, 4 Ba at 2.76–3.17 Å
O ×1 at 0.2440 0.8397 0.6848; neighbours 1 Mn at 1.70 Å, 3 Ba at 2.70–2.77 Å
O ×1 at 0.7534 0.3215 0.5229; neighbours 1 Mn at 1.70 Å, 3 Ba at 2.69–2.79 Å
O ×1 at 0.7583 0.4913 0.1579; neighbours 1 Mn at 1.76 Å, 4 Ba at 2.67–3.27 Å
O ×1 at 0.7960 0.1519 0.3255; neighbours 1 Mn at 1.69 Å, 3 Ba at 2.72–2.87 Å
O ×1 at 0.2990 0.4130 0.4599; neighbours 1 Mn at 1.77 Å, 3 Ba at 2.58–2.72 Å
O ×1 at 0.2559 0.4329 0.1434; neighbours 1 Mn at 1.71 Å, 3 Ba at 2.56–2.76 Å
O ×1 at 0.2591 0.1064 0.4149; neighbours 1 Mn at 1.70 Å, 3 Ba at 2.64–2.80 Å
O ×1 at 0.7567 0.5878 0.5372; neighbours 1 Mn at 1.70 Å, 3 Ba at 2.58–2.71 Å
O ×1 at 0.7828 0.5601 0.8680; neighbours 1 Mn at 1.75 Å, 3 Ba at 2.61–2.77 Å
O ×1 at 0.7925 0.8775 0.5889; neighbours 1 Mn at 1.71 Å, 3 Ba at 2.57–2.74 Å
O ×1 at 0.4372 0.7384 0.2072; neighbours 1 Mn at 1.86 Å, 1 Mg at 1.92 Å, 3 Ba at 2.82–3.07 Å
O ×1 at 0.4543 0.2489 0.0899; neighbours 1 Mn at 1.70 Å, 3 Ba at 2.66–2.93 Å
O ×1 at 0.4420 0.0882 0.6440; neighbours 1 Mn at 1.70 Å, 3 Ba at 2.77–2.92 Å
O ×1 at 0.9388 0.3527 0.7359; neighbours 1 Mn at 1.71 Å, 4 Ba at 2.74–3.63 Å
O ×1 at 0.8876 0.7769 0.9612; neighbours 1 Mn at 1.75 Å, 3 Ba at 2.57–2.90 Å
O ×1 at 0.9566 0.8950 0.3458; neighbours 1 Mn at 1.71 Å, 3 Ba at 2.67–2.94 Å
O ×1 at 0.5946 0.3450 0.7583; neighbours 1 Mn at 1.68 Å, 3 Ba at 2.70–3.20 Å
O ×1 at 0.5576 0.7734 0.9079; neighbours 1 Mn at 1.86 Å, 1 Mg at 1.94 Å, 3 Ba at 2.87–3.03 Å
O ×1 at 0.6105 0.9076 0.3558; neighbours 1 Mn at 1.68 Å, 3 Ba at 2.76–2.99 Å
O ×1 at 0.0993 0.6317 0.2672; neighbours 1 Mn at 1.75 Å, 3 Ba at 2.62–2.81 Å
O ×1 at 0.1177 0.2324 0.0590; neighbours 1 Mn at 1.69 Å, 3 Ba at 2.71–3.29 Å
O ×1 at 0.0953 0.1042 0.6495; neighbours 1 Mn at 1.71 Å, 3 Ba at 2.66–2.87 Å
F ×1 at 0.2984 0.9908 0.9659; neighbours 1 Mg at 1.88 Å, 3 Ba at 2.68–2.87 Å
F ×1 at 0.6852 0.0055 0.0032; neighbours 1 Mg at 1.88 Å, 3 Ba at 2.78–2.90 Å
Volume 731.7 Å³ per formula unit, formation energy -2.596 eV/atom

---

Ba10MgMn6O24F2
Space group P1 (No. 1), 43 atoms in the conventional cell
Cell: a = 7.790 Å, b = 10.355 Å, c = 10.418 Å, α = 119.24 °, β = 91.83 °, γ = 90.17 °
Ba ×1 at 0.4857 0.7432 0.4061; neighbours 9 O at 2.59–3.53 Å
Ba ×1 at 0.9845 0.3514 0.6838; neighbours 8 O at 2.64–3.20 Å
Ba ×1 at 0.5018 0.3452 0.6630; neighbours 9 O at 2.67–3.51 Å
Ba ×1 at 0.9858 0.6649 0.3259; neighbours 9 O at 2.62–3.35 Å
Ba ×1 at 0.2642 0.0229 0.7816; neighbours 1 F at 2.58 Å, 7 O at 2.67–3.12 Å
Ba ×1 at 0.2546 0.7477 0.9934; neighbours 1 F at 2.61 Å, 6 O at 2.70–2.99 Å
Ba ×1 at 0.2338 0.2564 0.2666; neighbours 6 O at 2.61–2.91 Å, 1 F at 2.62 Å
Ba ×1 at 0.7262 0.9995 0.2597; neighbours 1 F at 2.54 Å, 6 O at 2.65–2.91 Å
Ba ×1 at 0.7859 0.2124 0.0151; neighbours 1 F at 2.50 Å, 7 O at 2.66–2.97 Å
Ba ×1 at 0.7572 0.7496 0.7481; neighbours 1 F at 2.57 Å, 7 O at 2.61–3.48 Å
Mg ×1 at 0.5806 0.4914 0.1151; neighbours 5 O at 1.97–2.11 Å
Mn ×1 at 0.2563 0.3957 0.0242; neighbours 4 O at 1.68–1.73 Å
Mn ×1 at 0.2454 0.6399 0.6073; neighbours 4 O at 1.68–1.71 Å
Mn ×1 at 0.2144 0.9820 0.3793; neighbours 4 O at 1.69 Å
Mn ×1 at 0.7469 0.6096 0.9787; neighbours 4 O at 1.73–1.81 Å
Mn ×1 at 0.7189 0.3752 0.3824; neighbours 4 O at 1.75–1.86 Å
Mn ×1 at 0.7719 0.0355 0.6432; neighbours 4 O at 1.69 Å
O ×1 at 0.2459 0.3348 0.8425; neighbours 1 Mn at 1.68 Å, 3 Ba at 2.64–2.98 Å
O ×1 at 0.2458 0.5205 0.6743; neighbours 1 Mn at 1.69 Å, 3 Ba at 2.67–2.99 Å
O ×1 at 0.2057 0.1691 0.4765; neighbours 1 Mn at 1.69 Å, 3 Ba at 2.73–2.94 Å
O ×1 at 0.7017 0.6869 0.1719; neighbours 1 Mn at 1.81 Å, 1 Mg at 2.03 Å, 3 Ba at 2.77–2.91 Å
O ×1 at 0.6984 0.4771 0.2772; neighbours 1 Mn at 1.86 Å, 1 Mg at 1.97 Å, 3 Ba at 2.83–2.95 Å
O ×1 at 0.7851 0.8499 0.5287; neighbours 1 Mn at 1.70 Å, 3 Ba at 2.59–2.95 Å
O ×1 at 0.3373 0.5748 0.1243; neighbours 1 Mn at 1.73 Å, 1 Mg at 2.07 Å, 3 Ba at 2.79–3.35 Å
O ×1 at 0.2457 0.5545 0.4193; neighbours 1 Mn at 1.71 Å, 3 Ba at 2.70–2.75 Å
O ×1 at 0.2148 0.9036 0.4901; neighbours 1 Mn at 1.71 Å, 3 Ba at 2.59–2.80 Å
O ×1 at 0.7097 0.4212 0.9306; neighbours 1 Mn at 1.78 Å, 1 Mg at 2.00 Å, 3 Ba at 2.76–3.20 Å
O ×1 at 0.7529 0.4629 0.5753; neighbours 1 Mn at 1.76 Å, 3 Ba at 2.61–2.71 Å
O ×1 at 0.7463 0.1316 0.5506; neighbours 1 Mn at 1.70 Å, 3 Ba at 2.65–2.74 Å
O ×1 at 0.4216 0.3033 0.0551; neighbours 1 Mn at 1.72 Å, 1 Mg at 2.11 Å, 3 Ba at 2.91–3.12 Å
O ×1 at 0.4225 0.7558 0.6670; neighbours 1 Mn at 1.71 Å, 3 Ba at 2.72–2.74 Å
O ×1 at 0.3977 0.9244 0.2835; neighbours 1 Mn at 1.70 Å, 3 Ba at 2.73–2.84 Å
O ×1 at 0.9332 0.6357 0.9000; neighbours 1 Mn at 1.77 Å, 3 Ba at 2.70–2.74 Å
O ×1 at 0.8838 0.2545 0.2892; neighbours 1 Mn at 1.75 Å, 3 Ba at 2.74–2.78 Å
O ×1 at 0.9436 0.1086 0.7621; neighbours 1 Mn at 1.69 Å, 3 Ba at 2.66–3.02 Å
O ×1 at 0.5769 0.6461 0.8904; neighbours 1 Mn at 1.73 Å, 3 Ba at 2.64–2.89 Å
O ×1 at 0.5457 0.2606 0.3681; neighbours 1 Mn at 1.75 Å, 3 Ba at 2.61–2.79 Å
O ×1 at 0.5974 0.0614 0.7447; neighbours 1 Mn at 1.69 Å, 5 Ba at 2.69–3.53 Å
O ×1 at 0.0783 0.3734 0.0980; neighbours 1 Mn at 1.68 Å, 3 Ba at 2.68–2.90 Å
O ×1 at 0.0797 0.7554 0.6664; neighbours 1 Mn at 1.68 Å, 3 Ba at 2.69–3.25 Å
O ×1 at 0.0519 0.8946 0.2523; neighbours 1 Mn at 1.70 Å, 3 Ba at 2.75–2.89 Å
F ×1 at 0.7091 0.9720 0.0032; neighbours 3 Ba at 2.50–2.57 Å
F ×1 at 0.2054 0.0075 0.0161; neighbours 3 Ba at 2.58–2.62 Å
Volume 732.7 Å³ per formula unit, formation energy -2.586 eV/atom

---

BaMgMoF7
Space group P2_1/c (No. 14), 40 atoms in the conventional cell
Cell: a = 5.577 Å, b = 9.964 Å, c = 9.703 Å, β = 92.77 °
Ba ×4 at 0.7360 0.3249 0.0039; neighbours 12 F at 2.60–3.17 Å
Mg ×4 at 0.3133 0.3914 0.6906; neighbours 6 F at 1.89–2.07 Å
Mo ×4 at 0.8066 0.6109 0.6834; neighbours 6 F at 2.01–2.07 Å
F ×4 at 0.8698 0.4549 0.3767; neighbours 1 Mg at 1.94 Å, 1 Mo at 2.03 Å, 1 Ba at 3.15 Å
F ×4 at 0.6286 0.0601 0.1232; neighbours 1 Mg at 1.97 Å, 1 Mo at 2.04 Å, 1 Ba at 2.95 Å
F ×4 at 0.5134 0.7166 0.7476; neighbours 1 Mo at 2.07 Å, 1 Mg at 2.07 Å, 2 Ba at 2.87–2.95 Å
F ×4 at 0.1058 0.4593 0.1268; neighbours 1 Mo at 2.01 Å, 2 Ba at 2.67–2.69 Å
F ×4 at 0.7424 0.8023 0.9917; neighbours 1 Mg at 1.99 Å, 1 Mo at 2.07 Å, 2 Ba at 2.96–3.17 Å
F ×4 at 0.9736 0.7857 0.7470; neighbours 1 Mg at 2.03 Å, 1 Mo at 2.06 Å, 2 Ba at 3.01–3.05 Å
F ×4 at 0.6016 0.9604 0.6318; neighbours 1 Mg at 1.89 Å, 2 Ba at 2.60–2.62 Å
Volume 134.6 Å³ per formula unit, formation energy -3.402 eV/atom

---

Ba2SrMg4F14
Space group P4_2/mnm (No. 136), 84 atoms in the conventional cell
Cell: a = 12.376 Å, c = 7.426 Å
Ba ×8 at 0.0187 0.6900 0.5000; neighbours 11 F at 2.46–3.04 Å
Sr ×4 at 0.0000 0.0000 0.2526; neighbours 8 F at 2.39–2.57 Å
Mg ×8 at 0.2966 0.7034 0.2549; neighbours 6 F at 1.93–2.03 Å
Mg ×8 at 0.2466 0.4514 0.5000; neighbours 6 F at 1.88–2.00 Å
F ×16 at 0.1457 0.6920 0.1901; neighbours 2 Mg at 1.93–1.97 Å, 2 Ba at 2.79–3.01 Å
F ×16 at 0.3023 0.5454 0.3022; neighbours 2 Mg at 1.99 Å, 1 Sr at 2.54 Å, 1 Ba at 2.76 Å
F ×8 at 0.1071 0.5121 0.5000; neighbours 1 Mg at 1.88 Å, 2 Ba at 2.46–2.95 Å
F ×4 at 0.1617 0.1617 0.5000; neighbours 2 Mg at 2.03 Å, 2 Ba at 2.89 Å
F ×4 at 0.3994 0.3994 0.5000; neighbours 2 Mg at 2.00 Å, 2 Sr at 2.57 Å
F ×4 at 0.2585 0.7415 0.5000; neighbours 2 Mg at 1.94 Å, 2 Ba at 3.04 Å
F ×4 at 0.0871 0.9129 0.5000; neighbours 2 Sr at 2.39 Å, 2 Ba at 2.89 Å
Volume 284.4 Å³ per formula unit, formation energy -4.034 eV/atom

---

Ba3SrMg4F16
Space group Cm (No. 8), 48 atoms in the conventional cell
Cell: a = 18.338 Å, b = 4.055 Å, c = 11.489 Å, β = 128.18 °
Ba ×2 at 0.1469 0.5000 0.7230; neighbours 11 F at 2.56–3.33 Å
Ba ×2 at 0.6505 0.0000 0.2244; neighbours 11 F at 2.60–3.33 Å
Ba ×2 at 0.8518 0.5000 0.1735; neighbours 11 F at 2.58–3.45 Å
Sr ×2 at 0.8396 0.5000 0.6589; neighbours 9 F at 2.46–2.88 Å
Mg ×2 at 0.9144 0.0000 0.0008; neighbours 6 F at 1.92–2.05 Å
Mg ×2 at 0.9136 0.0000 0.5137; neighbours 6 F at 1.93–2.03 Å
Mg ×2 at 0.0850 0.0000 0.9293; neighbours 6 F at 1.93–2.03 Å
Mg ×2 at 0.0844 0.0000 0.4281; neighbours 6 F at 1.93–2.03 Å
F ×2 at 0.8354 0.0000 0.3000; neighbours 1 Mg at 1.93 Å, 3 Ba at 2.62–2.93 Å
F ×2 at 0.3399 0.5000 0.7869; neighbours 1 Mg at 1.94 Å, 2 Sr at 2.50 Å, 1 Ba at 3.14 Å
F ×2 at 0.1668 0.0000 0.8769; neighbours 1 Mg at 1.93 Å, 3 Ba at 2.56–2.97 Å
F ×2 at 0.1696 0.0000 0.3828; neighbours 1 Mg at 1.93 Å, 2 Ba at 2.60 Å, 1 Sr at 2.75 Å
F ×2 at 0.9744 0.0000 0.2219; neighbours 2 Mg at 1.94–2.05 Å, 2 Ba at 2.81 Å
F ×2 at 0.9727 0.0000 0.7274; neighbours 2 Mg at 1.93–1.98 Å, 2 Sr at 2.88 Å
F ×2 at 0.5308 0.5000 0.0347; neighbours 2 Mg at 1.92–1.99 Å, 2 Ba at 2.79 Å
F ×2 at 0.0252 0.0000 0.5281; neighbours 2 Mg at 1.95–2.01 Å, 2 Ba at 2.82 Å
F ×2 at 0.9198 0.5000 0.0138; neighbours 2 Mg at 2.03 Å, 2 Ba at 2.78–3.33 Å
F ×2 at 0.9168 0.5000 0.5263; neighbours 2 Mg at 2.03 Å, 1 Sr at 2.65 Å, 2 Ba at 3.33–3.45 Å
F ×2 at 0.0835 0.5000 0.9308; neighbours 2 Mg at 2.03 Å, 2 Ba at 2.79–3.24 Å
F ×2 at 0.0770 0.5000 0.4261; neighbours 2 Mg at 2.03 Å, 3 Ba at 2.81–3.33 Å
F ×2 at 0.3039 0.5000 0.9896; neighbours 1 Mg at 1.95 Å, 3 Ba at 2.60–2.66 Å
F ×2 at 0.8024 0.0000 0.5028; neighbours 1 Mg at 1.96 Å, 2 Sr at 2.51 Å, 1 Ba at 2.64 Å
F ×2 at 0.6984 0.5000 0.1381; neighbours 1 Mg at 1.98 Å, 3 Ba at 2.58–2.63 Å
F ×2 at 0.1975 0.0000 0.6369; neighbours 1 Mg at 1.98 Å, 1 Sr at 2.46 Å, 2 Ba at 2.66 Å
Volume 335.8 Å³ per formula unit, formation energy -4.046 eV/atom

---

BaMgWF7
Space group P2_1/c (No. 14), 40 atoms in the conventional cell
Cell: a = 5.557 Å, b = 10.038 Å, c = 9.721 Å, β = 92.53 °
Ba ×4 at 0.2367 0.3262 0.0042; neighbours 12 F at 2.61–3.21 Å
Mg ×4 at 0.8159 0.3908 0.6910; neighbours 6 F at 1.90–2.06 Å
W ×4 at 0.3053 0.6111 0.6824; neighbours 6 F at 2.03–2.08 Å
F ×4 at 0.3691 0.4582 0.3766; neighbours 1 Mg at 1.93 Å, 1 W at 2.04 Å, 1 Ba at 3.21 Å
F ×4 at 0.1319 0.0620 0.1219; neighbours 1 Mg at 1.97 Å, 1 W at 2.06 Å, 1 Ba at 2.96 Å
F ×4 at 0.0099 0.7179 0.7467; neighbours 1 Mg at 2.06 Å, 1 W at 2.08 Å, 2 Ba at 2.87–2.95 Å
F ×4 at 0.6045 0.4595 0.1270; neighbours 1 W at 2.03 Å, 2 Ba at 2.67 Å
F ×4 at 0.2387 0.8009 0.9906; neighbours 1 Mg at 1.99 Å, 1 W at 2.08 Å, 2 Ba at 2.94–3.18 Å
F ×4 at 0.4716 0.7860 0.7466; neighbours 1 Mg at 2.03 Å, 1 W at 2.07 Å, 2 Ba at 3.01–3.07 Å
F ×4 at 0.1000 0.9606 0.6321; neighbours 1 Mg at 1.90 Å, 2 Ba at 2.61 Å
Volume 135.4 Å³ per formula unit, formation energy -3.264 eV/atom

---

Ba3MnF6
Space group Cm (No. 8), 20 atoms in the conventional cell
Cell: a = 8.433 Å, b = 11.931 Å, c = 4.317 Å, β = 116.80 °
Ba ×4 at 0.2433 0.7456 0.5212; neighbours 8 F at 2.67–3.32 Å
Ba ×2 at 0.9313 0.5000 0.1576; neighbours 5 F at 2.59–2.68 Å
Mn ×2 at 0.4883 0.5000 0.0500; neighbours 6 F at 2.07–2.26 Å
F ×2 at 0.2689 0.5000 0.5675; neighbours 1 Mn at 2.07 Å, 3 Ba at 2.59–2.94 Å
F ×2 at 0.7357 0.5000 0.4903; neighbours 1 Mn at 2.10 Å, 4 Ba at 2.60–3.04 Å
F ×4 at 0.6445 0.6327 0.9322; neighbours 1 Mn at 2.26 Å, 4 Ba at 2.68–3.32 Å
F ×4 at 0.9000 0.8456 0.1639; neighbours 1 Mn at 2.13 Å, 3 Ba at 2.67–2.86 Å
Volume 193.9 Å³ per formula unit, formation energy -3.224 eV/atom


Solid-state reactions, energies at 0 K

5 BaF2 + 3 InF3 ⟶ Ba5In3F19   -1.06 ± 0.2 eV
3 WO3 + Lu2O3 ⟶ Lu2W3O12   -1.09 ± 0.3 eV


Lowest-energy products of mixtures of solids, 0 K

BaF2 + RhF3: no products of lower energy found

GeCl4 + U ⟶ Ge + UCl4
Formation energies (eV): GeCl4 -5.67; U 0.00; Ge 0.00; UCl4 -10.70.
ΔE = 1×(0.00) + 1×(-10.70) − 1×(-5.67) − 1×(0.00) = -5.03 ± 0.12 eV

InBr3 + HfBr4: no products of lower energy found